Relaxed crystal structures (calculated, machine-learned potential, ±0.04 eV per atom)

### CdUO4
Space group Cmmm (No. 65), 12 atoms in the conventional cell
Cell: a = 6.845 Å, b = 7.015 Å, c = 3.511 Å
U ×2 at 0.0000 0.5000 0.0000; neighbours 6 O at 1.93–2.17 Å
Cd ×2 at 0.0000 0.0000 0.5000; neighbours 6 O at 2.24–2.30 Å
O ×4 at 0.7823 0.0000 0.0000; neighbours 1 U at 1.93 Å, 2 Cd at 2.30 Å
O ×4 at 0.0000 0.3190 0.5000; neighbours 2 U at 2.17 Å, 1 Cd at 2.24 Å
Volume 84.3 Å³ per formula unit, formation energy -16.00 eV per formula unit

---

### V2UO8
Space group Pnma (No. 62), 44 atoms in the conventional cell
Cell: a = 5.736 Å, b = 11.949 Å, c = 10.405 Å
U ×4 at 0.9215 0.2500 0.4017; neighbours 7 O at 1.76–2.45 Å
V ×8 at 0.6937 0.4288 0.8345; neighbours 4 O at 1.65–1.78 Å
O ×8 at 0.4650 0.3861 0.7324; neighbours 2 V at 1.76–1.78 Å
O ×8 at 0.6553 0.3687 0.9772; neighbours 1 V at 1.66 Å, 1 U at 2.32 Å
O ×8 at 0.8127 0.4336 0.3493; neighbours 1 V at 1.65 Å, 1 U at 2.35 Å
O ×4 at 0.7053 0.2500 0.5221; neighbours 1 U at 1.76 Å
O ×4 at 0.1388 0.2500 0.2746; neighbours 2 U at 1.82–2.45 Å
Volume 178.3 Å³ per formula unit, formation energy -29.21 eV per formula unit